Relaxed crystal structures (calculated, machine-learned potential, ±0.05 eV per atom)

### Ca2Nd3Si3O13
Space group P6_3/m (No. 176), 42 atoms in the conventional cell
Cell: a = 9.424 Å, c = 6.947 Å
Ca ×4; neighbours 9 O at 2.38–2.87 Å
Nd ×6; neighbours 9 O at 2.29–3.30 Å
Si ×6; neighbours 4 O at 1.61–1.63 Å
O ×6; neighbours 1 Si at 1.62 Å, 1 Nd at 2.36 Å, 2 Ca at 2.49 Å
O ×12; neighbours 1 Si at 1.63 Å, 3 Nd at 2.33–3.30 Å, 1 Ca at 2.87 Å
O ×6; neighbours 1 Si at 1.61 Å, 2 Ca at 2.38 Å, 1 Nd at 2.57 Å
O ×2; neighbours 3 Nd at 2.29 Å
Volume 267.2 Å³ per formula unit, formation energy -73.14 eV per formula unit

### Ce2Mn3Cu9
Space group Cmm2 (No. 35), 28 atoms in the conventional cell
Cell: a = 5.037 Å, b = 9.202 Å, c = 9.209 Å
Ce ×2; neighbours 15 Cu at 2.78–3.54 Å, 5 Mn at 2.90–3.07 Å, 2 Ce at 5.04 Å
Ce ×2; neighbours 16 Cu at 2.82–3.50 Å, 4 Mn at 2.86–3.07 Å, 2 Ce at 5.04 Å
Mn ×2; neighbours 7 Cu at 2.53–3.48 Å, 2 Mn at 2.76 Å, 3 Ce at 2.90–3.07 Å
Mn ×2; neighbours 8 Cu at 2.53–2.76 Å, 3 Ce at 2.86–3.04 Å, 1 Mn at 3.46 Å
Mn ×2; neighbours 6 Cu at 2.49–2.69 Å, 3 Mn at 2.76–3.46 Å, 3 Ce at 2.88–3.07 Å
Cu ×2; neighbours 6 Cu at 2.45–2.69 Å, 3 Mn at 2.76–3.48 Å, 3 Ce at 2.83–3.06 Å
Cu ×4; neighbours 7 Cu at 2.45–2.72 Å, 1 Mn at 2.53 Å, 3 Ce at 2.82–3.09 Å
Cu ×4; neighbours 2 Mn at 2.49–2.53 Å, 6 Cu at 2.67–2.70 Å, 3 Ce at 2.78–3.11 Å
Cu ×4; neighbours 6 Cu at 2.52–2.69 Å, 4 Mn at 2.67–2.69 Å, 4 Ce at 3.47–3.54 Å
Cu ×4; neighbours 8 Cu at 2.52–2.69 Å, 2 Mn at 2.68 Å, 4 Ce at 3.46–3.50 Å
Volume 213.4 Å³ per formula unit, formation energy -0.16 eV per formula unit

### Sb4S5Cl2
Space group Pnma (No. 62), 44 atoms in the conventional cell
Cell: a = 10.578 Å, b = 9.424 Å, c = 11.059 Å
Sb ×4; neighbours 3 S at 2.49–2.50 Å
Sb ×4; neighbours 2 S at 2.46 Å, 2 Cl at 2.55–2.76 Å
Sb ×8; neighbours 3 S at 2.45–2.57 Å, 1 Cl at 2.85 Å
S ×8; neighbours 2 Sb at 2.45–2.49 Å
S ×8; neighbours 2 Sb at 2.45 Å
S ×4; neighbours 3 Sb at 2.50–2.57 Å
Cl ×4; neighbours 1 Sb at 2.55 Å
Cl ×4; neighbours 3 Sb at 2.76–2.85 Å
Volume 275.6 Å³ per formula unit, formation energy -5.34 eV per formula unit

### Cd2N2S3O12
Space group P1 (No. 1), 76 atoms in the conventional cell
Cell: a = 10.380 Å, b = 10.415 Å, c = 10.443 Å, α = 90.16 °, β = 90.41 °, γ = 90.57 °
Cd: neighbours 6 O at 2.12–2.57 Å
S: neighbours 4 O at 1.43–1.51 Å
O: neighbours 1 S at 1.43–1.51 Å, 1 Cd at 2.12–2.57 Å
Volume 282.2 Å³ per formula unit, formation energy -11.90 eV per formula unit

### KRhF6
Space group R-3 (No. 148), 24 atoms in the conventional cell
Cell: a = 7.334 Å, c = 7.169 Å
K ×3; neighbours 12 F at 2.81–2.91 Å
Rh ×3; neighbours 6 F at 1.85 Å
F ×18; neighbours 1 Rh at 1.85 Å, 2 K at 2.81–2.91 Å
Volume 111.3 Å³ per formula unit, formation energy -14.49 eV per formula unit

### CoNiPt2
Space group R3m (No. 160), 12 atoms in the conventional cell
Cell: a = 2.668 Å, c = 25.646 Å
Co ×3; neighbours 3 Ni at 2.46 Å, 3 Pt at 2.61 Å, 6 Co at 2.67 Å
Ni ×3; neighbours 3 Co at 2.46 Å, 3 Pt at 2.62 Å, 6 Ni at 2.67 Å
Pt ×3; neighbours 3 Ni at 2.62 Å, 9 Pt at 2.67–2.86 Å
Pt ×3; neighbours 3 Co at 2.61 Å, 9 Pt at 2.67–2.86 Å
Volume 52.7 Å³ per formula unit, formation energy -0.14 eV per formula unit

### Li3V2O4F2
Space group P-1 (No. 2), 22 atoms in the conventional cell
Cell: a = 5.738 Å, b = 5.785 Å, c = 7.617 Å, α = 82.67 °, β = 69.18 °, γ = 61.51 °
Li ×2; neighbours 3 F at 1.84–1.97 Å, 2 O at 2.12–2.45 Å
Li ×2; neighbours 3 F at 1.86–2.01 Å, 2 O at 2.20 Å
Li ×2; neighbours 3 F at 1.87–2.03 Å, 3 O at 2.22–2.34 Å
V ×2; neighbours 6 O at 1.81–2.04 Å, 1 V at 2.82 Å
V ×2; neighbours 6 O at 1.95–2.06 Å, 3 V at 2.82–2.87 Å
O ×2; neighbours 3 V at 1.95–1.97 Å, 2 Li at 2.20–2.45 Å
O ×2; neighbours 3 V at 1.81–2.06 Å, 1 Li at 2.22 Å
O ×2; neighbours 3 V at 1.99–2.01 Å, 3 Li at 2.12–2.34 Å
O ×2; neighbours 3 V at 1.91–2.01 Å, 1 Li at 2.30 Å
F ×1; neighbours 4 Li at 1.84–1.88 Å
F ×1; neighbours 4 Li at 1.84–1.87 Å
F ×1; neighbours 6 Li at 1.97–2.03 Å
F ×1; neighbours 4 Li at 1.86–1.88 Å
Volume 103.7 Å³ per formula unit, formation energy -29.70 eV per formula unit

### Na2Mg2Si6O15
Space group Cmce (No. 64), 200 atoms in the conventional cell
Cell: a = 14.067 Å, b = 17.547 Å, c = 10.157 Å
Na ×8; neighbours 10 O at 2.33–3.05 Å
Na ×8; neighbours 7 O at 2.49–3.02 Å
Mg ×8; neighbours 6 O at 2.03–2.13 Å
Mg ×8; neighbours 4 O at 1.94 Å
Si ×16; neighbours 4 O at 1.57–1.63 Å
Si ×16; neighbours 4 O at 1.58–1.63 Å
Si ×16; neighbours 4 O at 1.58–1.63 Å
O ×8; neighbours 2 Si at 1.62 Å, 1 Na at 2.49 Å
O ×8; neighbours 2 Si at 1.62 Å, 1 Na at 2.72 Å
O ×8; neighbours 2 Si at 1.63 Å, 1 Na at 2.49 Å
O ×16; neighbours 1 Si at 1.57 Å, 1 Mg at 2.03 Å, 2 Na at 2.33–2.66 Å
O ×16; neighbours 2 Si at 1.63 Å, 1 Na at 2.69 Å
O ×16; neighbours 2 Si at 1.62 Å, 1 Na at 2.79 Å
O ×16; neighbours 1 Si at 1.58 Å, 2 Mg at 1.95–2.13 Å, 1 Na at 3.02 Å
O ×16; neighbours 2 Si at 1.62 Å, 2 Na at 2.98–3.05 Å
O ×16; neighbours 1 Si at 1.58 Å, 2 Mg at 1.94–2.08 Å
Volume 313.4 Å³ per formula unit, formation energy -77.21 eV per formula unit